## Relaxed crystal structure (calculated, ±5 kJ/mol per atom)

### Li4Ba3As4
Space group Immm (No. 71), 22 atoms in the conventional cell
Cell: a = 4.678 Å, b = 7.142 Å, c = 15.582 Å
Ba ×4 at 0.5000 0.5000 0.1315
Ba ×2 at 0.0000 0.5000 0.5000
Li ×8 at 0.0000 0.8058 0.1774
As ×4 at 0.0000 0.3259 0.0000
As ×4 at 0.0000 0.5000 0.2876
Volume 260.3 Å³ per formula unit, formation energy -1175 kJ/mol